# Crystal structures (computed, ±0.7 kcal/mol per atom)

Ca2PdWO6
Space group Fm-3m (No. 225), 40 atoms in the conventional cell
Cell: a = 7.992 Å
Ca ×8 at 0.7500 0.7500 0.7500; neighbours 12 O at 2.83 Å
Pd ×4 at 0.5000 0.0000 0.5000; neighbours 6 O at 2.10 Å
W ×4 at 0.5000 0.0000 0.0000; neighbours 6 O at 1.89 Å
O ×24 at 0.0000 0.2634 0.0000; neighbours 1 W at 1.89 Å, 1 Pd at 2.10 Å, 4 Ca at 2.83 Å
Volume 127.6 Å³ per formula unit, formation energy -504 kcal/mol
Same arrangement of atoms: Rb2HgScI6, K2CuMoI6, K2HgGaCl6, Ba2ZnUO6

NaInTiSiS2O12
Space group Cc (No. 9), 216 atoms in the conventional cell
Cell: a = 14.814 Å, b = 8.446 Å, c = 22.685 Å, β = 91.57 °
Na ×4 at 0.0206 0.9043 0.4970; neighbours 5 O at 2.34–2.98 Å
Na ×4 at 0.2030 0.4101 0.8288; neighbours 6 O at 2.27–2.93 Å
Na ×4 at 0.3533 0.0280 0.1704; neighbours 7 O at 2.38–2.81 Å
Ti ×4 at 0.0057 0.9924 0.3513; neighbours 6 O at 1.76–2.16 Å
Ti ×4 at 0.1548 0.4909 0.6835; neighbours 6 O at 1.75–2.13 Å
Ti ×4 at 0.3300 0.0056 0.0234; neighbours 6 O at 1.83–2.07 Å
In ×4 at 0.4993 0.5193 0.6447; neighbours 6 O at 2.00–2.22 Å
In ×4 at 0.1543 0.4954 0.9779; neighbours 6 O at 2.00–2.23 Å
In ×4 at 0.3398 0.9867 0.3173; neighbours 6 O at 1.98–2.23 Å
Si ×4 at 0.0010 0.7013 0.2478; neighbours 4 O at 1.59–1.67 Å
Si ×4 at 0.0145 0.6443 0.5821; neighbours 4 O at 1.58–1.67 Å
Si ×4 at 0.1879 0.1462 0.9131; neighbours 4 O at 1.59–1.67 Å
S ×4 at 0.3533 0.6376 0.2453; neighbours 4 O at 1.45–1.48 Å
S ×4 at 0.1430 0.1437 0.2495; neighbours 4 O at 1.46–1.49 Å
S ×4 at 0.1738 0.2119 0.5853; neighbours 4 O at 1.45–1.48 Å
S ×4 at 0.3044 0.6465 0.5794; neighbours 4 O at 1.45–1.49 Å
S ×4 at 0.3364 0.7117 0.9198; neighbours 4 O at 1.45–1.48 Å
S ×4 at 0.4720 0.1724 0.9270; neighbours 4 O at 1.46–1.48 Å
O ×4 at 0.0140 0.8300 0.3034; neighbours 1 Si at 1.67 Å, 1 Ti at 1.76 Å
O ×4 at 0.3957 0.5911 0.3024; neighbours 1 S at 1.48 Å, 1 Ti at 2.12 Å, 1 Na at 2.93 Å
O ×4 at 0.0881 0.1329 0.3031; neighbours 1 S at 1.49 Å, 1 Ti at 2.04 Å
O ×4 at 0.4665 0.7153 0.6888; neighbours 1 Si at 1.59 Å, 1 In at 2.00 Å, 1 Na at 2.77 Å
O ×4 at 0.1116 0.9714 0.7055; neighbours 1 S at 1.46 Å, 1 In at 2.17 Å
O ×4 at 0.4168 0.3687 0.6978; neighbours 1 S at 1.45 Å, 1 In at 2.15 Å
O ×4 at 0.1931 0.2899 0.6427; neighbours 1 S at 1.48 Å, 1 Ti at 2.02 Å
O ×4 at 0.0646 0.5321 0.6343; neighbours 1 Si at 1.67 Å, 1 Ti at 1.75 Å
O ×4 at 0.2446 0.6132 0.6280; neighbours 1 S at 1.46 Å, 1 Ti at 2.12 Å
O ×4 at 0.1930 0.6806 0.0374; neighbours 1 S at 1.45 Å, 1 In at 2.13 Å
O ×4 at 0.2624 0.3772 0.0217; neighbours 1 S at 1.45 Å, 1 In at 2.11 Å
O ×4 at 0.0562 0.3819 0.0195; neighbours 1 Si at 1.58 Å, 1 In at 2.00 Å, 1 Na at 2.52 Å
O ×4 at 0.3481 0.8045 0.9751; neighbours 1 S at 1.48 Å, 1 Ti at 2.04 Å
O ×4 at 0.2407 0.0731 0.9722; neighbours 1 Si at 1.65 Å, 1 Ti at 1.83 Å
O ×4 at 0.4233 0.1309 0.9812; neighbours 1 S at 1.48 Å, 1 Ti at 2.01 Å
O ×4 at 0.3091 0.1889 0.3703; neighbours 1 S at 1.45 Å, 1 In at 2.14 Å
O ×4 at 0.4500 0.9421 0.3805; neighbours 1 S at 1.46 Å, 1 In at 2.18 Å
O ×4 at 0.2479 0.8562 0.3562; neighbours 1 Si at 1.59 Å, 1 In at 1.98 Å, 1 Na at 2.42 Å
O ×4 at 0.4251 0.3620 0.4093; neighbours 1 S at 1.48 Å, 1 Ti at 2.11 Å, 1 Na at 2.44 Å
O ×4 at 0.4480 0.6660 0.4094; neighbours 1 S at 1.46 Å, 1 Ti at 2.16 Å
O ×4 at 0.0956 0.9657 0.4047; neighbours 1 Si at 1.67 Å, 1 Ti at 1.79 Å, 1 Na at 2.45 Å
O ×4 at 0.0801 0.1571 0.5815; neighbours 1 S at 1.46 Å, 1 In at 2.22 Å, 1 Na at 2.98 Å
O ×4 at 0.0253 0.8278 0.5961; neighbours 1 Si at 1.59 Å, 1 In at 2.00 Å, 1 Na at 2.34 Å
O ×4 at 0.3863 0.5505 0.5831; neighbours 1 S at 1.46 Å, 1 In at 2.17 Å
O ×4 at 0.1025 0.3773 0.7410; neighbours 1 Si at 1.65 Å, 1 Ti at 1.81 Å, 1 Na at 2.47 Å
O ×4 at 0.1331 0.6927 0.7279; neighbours 1 S at 1.47 Å, 1 Ti at 2.01 Å
O ×4 at 0.2761 0.4712 0.7355; neighbours 1 S at 1.48 Å, 1 Ti at 2.13 Å, 1 Na at 2.46 Å
O ×4 at 0.2683 0.5887 0.9259; neighbours 1 S at 1.46 Å, 1 In at 2.23 Å, 1 Na at 2.82 Å
O ×4 at 0.1521 0.3234 0.9163; neighbours 1 Si at 1.59 Å, 1 In at 2.01 Å, 1 Na at 2.27 Å
O ×4 at 0.0697 0.6706 0.9393; neighbours 1 S at 1.47 Å, 1 In at 2.11 Å
O ×4 at 0.2352 0.9250 0.0817; neighbours 1 S at 1.47 Å, 1 Ti at 2.07 Å, 1 Na at 2.77 Å
O ×4 at 0.3289 0.1824 0.0833; neighbours 1 S at 1.49 Å, 1 Ti at 2.02 Å, 1 Na at 2.39 Å
O ×4 at 0.4102 0.9181 0.0788; neighbours 1 Si at 1.63 Å, 1 Ti at 1.86 Å, 1 Na at 2.45 Å
O ×4 at 0.4319 0.0641 0.2621; neighbours 1 Si at 1.59 Å, 1 In at 1.99 Å, 1 Na at 2.38 Å
O ×4 at 0.3197 0.8004 0.2486; neighbours 1 S at 1.46 Å, 1 In at 2.23 Å, 1 Na at 2.67 Å
O ×4 at 0.2386 0.1151 0.2617; neighbours 1 S at 1.46 Å, 1 In at 2.22 Å, 1 Na at 2.81 Å
Volume 236.4 Å³ per formula unit, formation energy -917 kcal/mol

* * *

# Crystal structure (±0.03 eV/atom)

### La7SmMnFe7O24
Space group P1 (No. 1), 40 atoms in the conventional cell
Cell: a = 7.784 Å, b = 7.810 Å, c = 7.866 Å, α = 89.15 °, β = 89.86 °, γ = 89.92 °
La ×1 at 0.2506 0.7327 0.7295; neighbours 12 O at 2.38–3.33 Å
La ×1 at 0.7499 0.7676 0.7733; neighbours 12 O at 2.39–3.33 Å
La ×1 at 0.2505 0.7267 0.2339; neighbours 12 O at 2.39–3.31 Å
La ×1 at 0.7501 0.7708 0.2650; neighbours 12 O at 2.42–3.33 Å
La ×1 at 0.7497 0.2765 0.7651; neighbours 12 O at 2.40–3.33 Å
La ×1 at 0.2500 0.2344 0.2230; neighbours 12 O at 2.41–3.35 Å
La ×1 at 0.7493 0.2653 0.2758; neighbours 10 O at 2.39–3.12 Å
Sm ×1 at 0.2502 0.2178 0.7306; neighbours 10 O at 2.35–3.26 Å
Mn ×1 at 0.4983 0.4981 0.5026; neighbours 6 O at 1.94–2.08 Å
Fe ×1 at 0.4993 0.0014 0.9984; neighbours 6 O at 1.99–2.03 Å
Fe ×1 at 0.0006 0.0015 0.9983; neighbours 6 O at 1.99–2.02 Å
Fe ×1 at 0.4989 0.9999 0.4996; neighbours 6 O at 1.98–2.05 Å
Fe ×1 at 0.0010 0.0002 0.4996; neighbours 6 O at 1.99–2.01 Å
Fe ×1 at 0.4993 0.4993 0.9993; neighbours 6 O at 1.96–2.03 Å
Fe ×1 at 0.0008 0.4995 0.9990; neighbours 6 O at 1.98–2.02 Å
Fe ×1 at 0.0018 0.4985 0.5023; neighbours 6 O at 1.98–2.03 Å
O ×1 at 0.5423 0.7521 0.0381; neighbours 2 Fe at 2.00–2.03 Å, 4 La at 2.42–3.33 Å
O ×1 at 0.9572 0.7510 0.0356; neighbours 2 Fe at 2.00 Å, 4 La at 2.42–3.32 Å
O ×1 at 0.4597 0.7432 0.4647; neighbours 1 Mn at 1.96 Å, 1 Fe at 2.05 Å, 4 La at 2.45–3.33 Å
O ×1 at 0.0403 0.7485 0.4640; neighbours 2 Fe at 1.99–2.01 Å, 4 La at 2.44–3.32 Å
O ×1 at 0.4512 0.2495 0.9527; neighbours 2 Fe at 2.00–2.03 Å, 1 Sm at 2.36 Å, 2 La at 2.64–2.76 Å
O ×1 at 0.0492 0.2508 0.9546; neighbours 2 Fe at 2.01 Å, 1 Sm at 2.37 Å, 2 La at 2.63–2.78 Å
O ×1 at 0.5364 0.2549 0.5394; neighbours 1 Mn at 1.94 Å, 1 Fe at 2.04 Å, 3 La at 2.44–3.35 Å, 1 Sm at 2.70 Å
O ×1 at 0.9631 0.2503 0.5394; neighbours 2 Fe at 1.98–2.00 Å, 3 La at 2.44–3.34 Å, 1 Sm at 2.71 Å
O ×1 at 0.4581 0.9655 0.7478; neighbours 2 Fe at 1.99–2.02 Å, 3 La at 2.44–3.33 Å, 1 Sm at 2.55 Å
O ×1 at 0.0428 0.9658 0.7487; neighbours 2 Fe at 2.00 Å, 3 La at 2.44–3.33 Å, 1 Sm at 2.55 Å
O ×1 at 0.5364 0.0380 0.2502; neighbours 2 Fe at 2.00–2.03 Å, 4 La at 2.44–3.30 Å
O ×1 at 0.9627 0.0382 0.2492; neighbours 2 Fe at 2.01 Å, 4 La at 2.44–3.31 Å
O ×1 at 0.5434 0.5419 0.7569; neighbours 1 Fe at 1.96 Å, 1 Mn at 2.07 Å, 3 La at 2.39–2.73 Å
O ×1 at 0.9595 0.5395 0.7502; neighbours 2 Fe at 2.00 Å, 3 La at 2.42–2.73 Å
O ×1 at 0.4592 0.4600 0.2448; neighbours 1 Fe at 1.98 Å, 1 Mn at 2.08 Å, 4 La at 2.41–3.33 Å
O ×1 at 0.0384 0.4631 0.2515; neighbours 2 Fe at 2.02 Å, 4 La at 2.44–3.29 Å
O ×1 at 0.2500 0.9676 0.0439; neighbours 2 Fe at 1.99 Å, 3 La at 2.39–3.10 Å, 1 Sm at 3.12 Å
O ×1 at 0.7500 0.0339 0.9552; neighbours 2 Fe at 2.00 Å, 4 La at 2.40–3.16 Å
O ×1 at 0.2509 0.0475 0.4731; neighbours 2 Fe at 1.98 Å, 3 La at 2.43–3.16 Å, 1 Sm at 2.44 Å
O ×1 at 0.7490 0.9577 0.5267; neighbours 2 Fe at 1.98–2.00 Å, 4 La at 2.42–3.14 Å
O ×1 at 0.2488 0.5509 0.9748; neighbours 2 Fe at 1.98–2.00 Å, 3 La at 2.38–3.13 Å, 1 Sm at 3.26 Å
O ×1 at 0.7515 0.4495 0.0311; neighbours 2 Fe at 1.99–2.02 Å, 4 La at 2.39–3.18 Å
O ×1 at 0.2537 0.4635 0.5546; neighbours 1 Mn at 1.96 Å, 1 Fe at 2.02 Å, 1 Sm at 2.35 Å, 3 La at 2.53–3.23 Å
O ×1 at 0.7459 0.5272 0.4577; neighbours 1 Mn at 1.97 Å, 1 Fe at 2.03 Å, 4 La at 2.42–3.14 Å
Volume 478.2 Å³ per formula unit, formation energy -2.852 eV/atom